Mixtures of solids and their lowest-energy products at 0 K (computed)

WSe2 + NiSe: no products of lower energy found
EuI2 + Y: no products of lower energy found
PrF3 + CF4: no products of lower energy found
2 GaI3 + 3 Sr ⟶ 2 Ga + 3 SrI2   -300 ± 5 kcal/mol
KBr + ScBr3: no products of lower energy found
FeI2 + HgI2: no products of lower energy found

MoSe2 + PuSe2: no products of lower energy found
TbI3 + KI: no products of lower energy found
NbCl5 + CoCl2: no products of lower energy found
PrI3 + Pd: no products of lower energy found